Polymorphs of Yb3Ti (calculated, machine-learned potential, ±7 meV/atom)

1) Pm-3m, 113.0 Å³ per formula unit, relative energy 8 meV/atom
   Yb: 8 Yb at 3.42 Å, 4 Ti at 3.42 Å
   Ti: 12 Yb at 3.42 Å

2) I4/mmm, 113.6 Å³ per formula unit, relative energy 0 meV/atom
   Yb: 4 Ti at 3.42 Å, 8 Yb at 3.42–3.44 Å
   Yb: 8 Yb at 3.42 Å, 4 Ti at 3.44 Å
   Ti: 12 Yb at 3.42–3.44 Å